Crystal structures (calculated, ±1.2 kcal/mol per atom)

### Li7RuN4
Space group P-43n (No. 218), 96 atoms in the conventional cell
Cell: a = 9.641 Å
Li ×6; neighbours 4 N at 2.10 Å
Li ×6; neighbours 4 N at 2.13 Å
Li ×8; neighbours 4 N at 2.02–2.17 Å
Li ×12; neighbours 4 N at 2.13 Å
Li ×24; neighbours 4 N at 2.07–2.17 Å
Ru ×2; neighbours 4 N at 1.91 Å
Ru ×6; neighbours 4 N at 1.93 Å
N ×8; neighbours 1 Ru at 1.91 Å, 7 Li at 2.02–2.17 Å
N ×24; neighbours 1 Ru at 1.93 Å, 7 Li at 2.07–2.17 Å
Volume 112.0 Å³ per formula unit, formation energy −95 kcal/mol
Same arrangement of atoms: Li7VN4, Li7BiN4

### Li2RuN2
Space group P-3m1 (No. 164), 5 atoms in the conventional cell
Cell: a = 3.090 Å, c = 5.281 Å
Li ×2; neighbours 4 N at 1.95–2.21 Å
Ru ×1; neighbours 6 N at 2.12 Å
N ×2; neighbours 4 Li at 1.95–2.21 Å, 3 Ru at 2.12 Å
Volume 43.7 Å³ per formula unit, formation energy −8 kcal/mol
Same arrangement of atoms: Li2RhN2

### Li6RuN4
Space group P4_2/nmc (No. 137), 22 atoms in the conventional cell
Cell: a = 6.594 Å, c = 4.863 Å
Li ×4; neighbours 4 N at 1.99–2.17 Å
Li ×8; neighbours 4 N at 2.06–2.12 Å
Ru ×2; neighbours 4 N at 1.87 Å
N ×8; neighbours 1 Ru at 1.87 Å, 6 Li at 1.99–2.17 Å
Volume 105.7 Å³ per formula unit, formation energy −88 kcal/mol
Same arrangement of atoms: Li6N4Se, Li6MoN4, Li6FeO4, Mn4OF6

### LiRuN2
Space group Pna2_1 (No. 33), 16 atoms in the conventional cell
Cell: a = 5.543 Å, b = 6.495 Å, c = 5.258 Å
Li ×4; neighbours 4 N at 2.06–2.11 Å
Ru ×4; neighbours 4 N at 1.86–1.88 Å
N ×4; neighbours 2 Ru at 1.87 Å, 2 Li at 2.06–2.10 Å
N ×4; neighbours 2 Ru at 1.86 Å, 2 Li at 2.07–2.11 Å
Volume 47.3 Å³ per formula unit, formation energy 20 kcal/mol

### Li9NS3
Space group Pm-3m (No. 221), 13 atoms in the conventional cell
Cell: a = 5.457 Å
Li ×8; neighbours 1 N at 2.05 Å, 3 S at 2.49 Å
Li ×1; neighbours 6 S at 2.73 Å
S ×3; neighbours 10 Li at 2.49–2.73 Å
N ×1; neighbours 8 Li at 2.05 Å
Volume 162.5 Å³ per formula unit, formation energy −360 kcal/mol

### LiSbN2
Space group Pbca (No. 61), 64 atoms in the conventional cell
Cell: a = 5.849 Å, b = 11.872 Å, c = 14.755 Å
Li ×8; neighbours 3 N at 2.02–2.09 Å
Li ×8; neighbours 3 N at 1.97–2.10 Å
Sb ×8; neighbours 4 N at 2.00–2.03 Å
Sb ×8; neighbours 4 N at 1.95–2.04 Å
N ×8; neighbours 2 Li at 2.02 Å, 2 Sb at 2.02–2.04 Å
N ×8; neighbours 2 Li at 1.97–2.10 Å, 2 Sb at 2.00 Å
N ×8; neighbours 1 Li at 2.00 Å, 2 Sb at 2.00–2.03 Å
N ×8; neighbours 2 Sb at 1.95 Å, 1 Li at 2.09 Å
Volume 64.0 Å³ per formula unit, formation energy 23 kcal/mol

---

Reaction energies between solids at 0 K

2 Li3N + 3 BeBr2 = 6 LiBr + Be3N2   -1271 ± 60 kJ/mol
3 Cs2Te + 2 YBr3 = 6 CsBr + Y2Te3   -480 ± 50 kJ/mol
2 NaBr + Cs2Te = Na2Te + 2 CsBr   -57 ± 20 kJ/mol
4 LaN + 3 ZrS2 = 2 La2S3 + Zr3N4   -938 ± 60 kJ/mol
3 CaBr2 + 2 YN = Ca3N2 + 2 YBr3   685 ± 40 kJ/mol
3 Li2Te + 2 ScCl3 = 6 LiCl + Sc2Te3   -205 ± 50 kJ/mol
3 LiI + LuBr3 = 3 LiBr + LuI3   -7 ± 7 kJ/mol
Ga2O3 + 2 ScBr3 = 2 GaBr3 + Sc2O3   -148 ± 20 kJ/mol
4 LuBr3 + 3 HfCl4 = 4 LuCl3 + 3 HfBr4   143 ± 20 kJ/mol
2 NaF + SrTe = Na2Te + SrF2   -11 ± 17 kJ/mol

---

4 Li3N + 3 ZrBr4 -> 12 LiBr + Zr3N4   -26.03 ± 1.1 eV
3 CsF + AlBr3 -> 3 CsBr + AlF3   -5.72 ± 0.07 eV
Zn3N2 + Al2O3 -> 3 ZnO + 2 AlN   0.23 ± 0.3 eV